## Crystal structures (computed, ±0.03 eV/atom)

CaCr2O4
Space group Pnma (No. 62), 28 atoms in the conventional cell
Cell: a = 9.043 Å, b = 2.965 Å, c = 10.585 Å
Ca ×4 at 0.7406 0.2500 0.8406; neighbours 8 O at 2.34–2.49 Å
Cr ×4 at 0.5599 0.2500 0.6127; neighbours 6 O at 1.98–2.03 Å
Cr ×4 at 0.0832 0.2500 0.3990; neighbours 6 O at 1.98–2.04 Å
O ×4 at 0.2974 0.2500 0.3391; neighbours 3 Cr at 2.03 Å, 2 Ca at 2.44 Å
O ×4 at 0.3828 0.2500 0.0244; neighbours 3 Cr at 1.99–2.01 Å, 2 Ca at 2.34 Å
O ×4 at 0.9729 0.2500 0.7147; neighbours 3 Cr at 1.98 Å, 2 Ca at 2.49 Å
O ×4 at 0.0819 0.2500 0.0733; neighbours 3 Cr at 1.98–2.00 Å, 2 Ca at 2.37 Å
Volume 70.9 Å³ per formula unit, formation energy -2.700 eV/atom

CaCr2O2
Space group P1 (No. 1), 20 atoms in the conventional cell
Cell: a = 6.119 Å, b = 6.766 Å, c = 7.715 Å, α = 112.29 °, β = 101.87 °, γ = 99.21 °
Ca ×1 at 0.1698 0.2162 0.3562; neighbours 6 O at 2.26–3.08 Å
Ca ×1 at 0.0392 0.1637 0.8667; neighbours 5 O at 2.22–2.69 Å
Ca ×1 at 0.8078 0.7786 0.0152; neighbours 5 O at 2.22–2.68 Å
Ca ×1 at 0.1656 0.6071 0.7585; neighbours 5 O at 2.20–2.54 Å
Cr ×1 at 0.6493 0.2397 0.3182; neighbours 3 O at 2.00–2.09 Å, 1 Cr at 2.51 Å
Cr ×1 at 0.5420 0.1419 0.9156; neighbours 2 O at 2.02–2.08 Å
Cr ×1 at 0.4267 0.5584 0.2077; neighbours 3 O at 2.07–2.26 Å, 1 Cr at 2.60 Å
Cr ×1 at 0.6153 0.2786 0.6476; neighbours 2 O at 1.85–1.99 Å, 2 Cr at 2.39–2.51 Å
Cr ×1 at 0.5968 0.6649 0.5900; neighbours 3 O at 1.93–2.04 Å, 1 Cr at 2.56 Å
Cr ×1 at 0.9379 0.5393 0.2355; neighbours 4 O at 2.00–2.14 Å
Cr ×1 at 0.7608 0.9142 0.4258; neighbours 2 O at 1.95–2.04 Å, 1 Cr at 2.60 Å
Cr ×1 at 0.3538 0.9214 0.5311; neighbours 2 O at 2.06 Å, 2 Cr at 2.39–2.56 Å
O ×1 at 0.1160 0.5407 0.0270; neighbours 2 Cr at 2.07–2.12 Å, 3 Ca at 2.29–2.68 Å
O ×1 at 0.2543 0.5851 0.4451; neighbours 4 Cr at 2.04–2.26 Å, 2 Ca at 2.26–2.54 Å
O ×1 at 0.3672 0.2133 0.1179; neighbours 3 Cr at 2.00–2.11 Å, 2 Ca at 2.36–2.39 Å
O ×1 at 0.0362 0.8701 0.3419; neighbours 3 Cr at 1.95–2.06 Å, 2 Ca at 2.31–2.40 Å
O ×1 at 0.9088 0.8000 0.7613; neighbours 1 Cr at 1.93 Å, 3 Ca at 2.20–2.22 Å
O ×1 at 0.8479 0.1916 0.1224; neighbours 3 Cr at 2.08–2.10 Å, 3 Ca at 2.32–2.55 Å
O ×1 at 0.8933 0.2492 0.5552; neighbours 3 Cr at 1.99–2.08 Å, 3 Ca at 2.42–2.69 Å
O ×1 at 0.5111 0.5261 0.7611; neighbours 2 Cr at 1.85–1.99 Å, 3 Ca at 2.25–3.08 Å
Volume 69.8 Å³ per formula unit, formation energy -1.605 eV/atom

Ca2CrO8
Space group Cm (No. 8), 22 atoms in the conventional cell
Cell: a = 8.301 Å, b = 7.618 Å, c = 4.734 Å, β = 100.51 °
Ca ×4 at 0.1933 0.2434 0.0847; neighbours 8 O at 2.39–2.57 Å
Cr ×2 at 0.3339 0.5000 0.6863; neighbours 4 O at 1.64–1.66 Å
O ×4 at 0.9249 0.8217 0.8271; neighbours 1 Cr at 1.64 Å, 2 Ca at 2.39–2.53 Å
O ×2 at 0.3117 0.5000 0.3316; neighbours 1 Cr at 1.66 Å, 2 Ca at 2.39 Å
O ×2 at 0.1522 0.5000 0.7755; neighbours 1 Cr at 1.64 Å, 2 Ca at 2.43 Å
O ×2 at 0.7045 0.5000 0.7116; neighbours 1 O at 1.33 Å, 2 Ca at 2.57 Å
O ×4 at 0.9579 0.5873 0.2248; neighbours 1 O at 1.33 Å, 2 Ca at 2.48–2.53 Å
O ×2 at 0.6651 0.5000 0.4264; neighbours 1 O at 1.33 Å, 2 Ca at 2.50 Å
Volume 147.2 Å³ per formula unit, formation energy -1.785 eV/atom

CaCr4O6
Space group P2_1/m (No. 11), 22 atoms in the conventional cell
Cell: a = 3.024 Å, b = 14.878 Å, c = 5.181 Å, β = 103.03 °
Ca ×2 at 0.7202 0.2500 0.3435; neighbours 8 O at 2.22–2.69 Å
Cr ×4 at 0.8551 0.9588 0.7194; neighbours 6 O at 1.97–2.50 Å
Cr ×4 at 0.4549 0.3674 0.8343; neighbours 6 O at 1.91–2.14 Å
O ×2 at 0.5000 0.5000 0.0000; neighbours 6 Cr at 2.08–2.24 Å
O ×4 at 0.0698 0.1565 0.0874; neighbours 3 Cr at 1.97–2.05 Å, 2 Ca at 2.33–2.53 Å
O ×4 at 0.8663 0.0895 0.5888; neighbours 5 Cr at 2.04–2.50 Å, 1 Ca at 2.69 Å
O ×2 at 0.3741 0.2500 0.6795; neighbours 2 Cr at 1.91 Å, 2 Ca at 2.22–2.32 Å
Volume 113.6 Å³ per formula unit, formation energy -2.291 eV/atom

CaCr3O7
Space group P-1 (No. 2), 44 atoms in the conventional cell
Cell: a = 5.290 Å, b = 9.943 Å, c = 10.406 Å, α = 90.52 °, β = 91.78 °, γ = 90.21 °
Ca ×2 at 0.2815 0.0772 0.2501; neighbours 7 O at 2.28–2.51 Å
Ca ×2 at 0.8133 0.4241 0.7516; neighbours 7 O at 2.30–2.46 Å
Cr ×2 at 0.7085 0.6940 0.9848; neighbours 5 O at 1.64–1.97 Å
Cr ×2 at 0.2134 0.8067 0.0158; neighbours 5 O at 1.64–2.01 Å
Cr ×2 at 0.2745 0.3092 0.4859; neighbours 5 O at 1.64–2.02 Å
Cr ×2 at 0.7740 0.1928 0.5134; neighbours 5 O at 1.64–2.02 Å
Cr ×2 at 0.6992 0.7868 0.2505; neighbours 5 O at 1.65–2.00 Å
Cr ×2 at 0.2242 0.7123 0.7515; neighbours 5 O at 1.65–2.02 Å
O ×2 at 0.0662 0.2637 0.8761; neighbours 3 Cr at 1.89–2.01 Å, 1 Ca at 2.44 Å
O ×2 at 0.5401 0.2179 0.1207; neighbours 3 Cr at 1.91–1.97 Å, 1 Ca at 2.40 Å
O ×2 at 0.9575 0.7346 0.3851; neighbours 3 Cr at 1.88–2.00 Å, 1 Ca at 2.46 Å
O ×2 at 0.4720 0.7640 0.6162; neighbours 3 Cr at 1.88–2.02 Å, 1 Ca at 2.44 Å
O ×2 at 0.5440 0.2805 0.8820; neighbours 3 Cr at 1.86–1.97 Å, 1 Ca at 2.46 Å
O ×2 at 0.0166 0.2385 0.1194; neighbours 3 Cr at 1.88–1.96 Å, 1 Ca at 2.51 Å
O ×2 at 0.4805 0.7182 0.3736; neighbours 3 Cr at 1.88–2.02 Å, 1 Ca at 2.44 Å
O ×2 at 0.9963 0.7798 0.6271; neighbours 3 Cr at 1.87–2.02 Å, 1 Ca at 2.43 Å
O ×2 at 0.7838 0.4541 0.2522; neighbours 1 Cr at 1.65 Å, 1 Ca at 2.45 Å
O ×2 at 0.3212 0.0476 0.7455; neighbours 1 Cr at 1.65 Å, 1 Ca at 2.44 Å
O ×2 at 0.7453 0.0365 0.5583; neighbours 1 Cr at 1.64 Å, 1 Ca at 2.31 Å
O ×2 at 0.2387 0.4653 0.4409; neighbours 1 Cr at 1.64 Å, 1 Ca at 2.30 Å
O ×2 at 0.2198 0.9654 0.0596; neighbours 1 Cr at 1.64 Å, 1 Ca at 2.28 Å
O ×2 at 0.7354 0.5365 0.9405; neighbours 1 Cr at 1.64 Å, 1 Ca at 2.30 Å
Volume 136.8 Å³ per formula unit, formation energy -2.166 eV/atom

CaCrO4
Space group I4_1/amd (No. 141), 24 atoms in the conventional cell, origin choice 2
Cell: a = 7.225 Å, c = 6.256 Å
Ca ×4 at 0.5000 0.2500 0.6250; neighbours 8 O at 2.37–2.49 Å
Cr ×4 at 0.5000 0.7500 0.8750; neighbours 4 O at 1.65 Å
O ×16 at 0.5000 0.0694 0.2858; neighbours 1 Cr at 1.65 Å, 2 Ca at 2.37–2.49 Å
Volume 81.6 Å³ per formula unit, formation energy -2.430 eV/atom

CaCr2O4
Space group Imma (No. 74), 28 atoms in the conventional cell
Cell: a = 6.108 Å, b = 6.166 Å, c = 8.438 Å
Ca ×4 at 0.0000 0.5000 0.0000; neighbours 6 O at 2.25–2.30 Å
Cr ×4 at 0.2500 0.7500 0.7500; neighbours 6 O at 2.00 Å
Cr ×4 at 0.5000 0.5000 0.0000; neighbours 6 O at 2.00–2.05 Å
O ×8 at 0.0000 0.5404 0.7348; neighbours 3 Cr at 2.00 Å, 1 Ca at 2.25 Å
O ×8 at 0.2204 0.7500 0.5137; neighbours 3 Cr at 2.00–2.05 Å, 2 Ca at 2.30 Å
Volume 79.4 Å³ per formula unit, formation energy -2.557 eV/atom

Ca11Cr7O28
Space group R3c (No. 161), 276 atoms in the conventional cell
Cell: a = 10.649 Å, c = 37.963 Å
Ca ×6 at 0.0000 0.0000 0.0790; neighbours 6 O at 2.39–2.61 Å
Ca ×6 at 0.0000 0.0000 0.2743; neighbours 6 O at 2.26–2.30 Å
Ca ×18 at 0.1966 0.3900 0.0098; neighbours 8 O at 2.32–3.07 Å
Ca ×18 at 0.2175 0.4029 0.1153; neighbours 8 O at 2.40–2.61 Å
Ca ×18 at 0.7115 0.8369 0.2102; neighbours 8 O at 2.31–2.80 Å
Cr ×6 at 0.0000 0.0000 0.0048; neighbours 4 O at 1.73–1.77 Å
Cr ×18 at 0.8713 0.7007 0.1416; neighbours 4 O at 1.67–1.73 Å
Cr ×18 at 0.8529 0.6524 0.2422; neighbours 4 O at 1.68–1.70 Å
O ×6 at 0.6667 0.3333 0.2927; neighbours 1 Cr at 1.73 Å, 3 Ca at 2.47 Å
O ×18 at 0.0018 0.8508 0.0245; neighbours 1 Cr at 1.77 Å, 3 Ca at 2.31–2.61 Å
O ×18 at 0.9400 0.7642 0.0999; neighbours 1 Cr at 1.73 Å, 3 Ca at 2.39–2.59 Å
O ×18 at 0.2244 0.9979 0.1545; neighbours 1 Cr at 1.67 Å, 3 Ca at 2.40–3.07 Å
O ×18 at 0.4827 0.2402 0.1472; neighbours 1 Cr at 1.72 Å, 3 Ca at 2.26–2.53 Å
O ×18 at 0.0203 0.7222 0.1637; neighbours 1 Cr at 1.71 Å, 3 Ca at 2.36–2.43 Å
O ×18 at 0.4334 0.1190 0.2244; neighbours 1 Cr at 1.68 Å, 3 Ca at 2.32–2.80 Å
O ×18 at 0.9799 0.6063 0.2319; neighbours 1 Cr at 1.70 Å, 3 Ca at 2.41–2.66 Å
O ×18 at 0.9259 0.8293 0.2303; neighbours 1 Cr at 1.70 Å, 3 Ca at 2.30–2.45 Å
O ×18 at 0.8257 0.6243 0.2861; neighbours 1 Cr at 1.69 Å, 3 Ca at 2.35–2.61 Å
Volume 621.3 Å³ per formula unit, formation energy -2.655 eV/atom